## Crystal structures (computed, ±0.7 kcal/mol per atom)

Na14La6Ta2Si9S3O48
Space group P1 (No. 1), 246 atoms in the conventional cell
Cell: a = 9.254 Å, b = 15.804 Å, c = 22.613 Å, α = 89.86 °, β = 89.94 °, γ = 89.44 °
Na: neighbours 4 to 8 O at 2.13–3.05 Å
La: neighbours 6 to 9 O at 2.28–3.41 Å
Ta: neighbours 6 O at 1.84–2.43 Å
Si: neighbours 4 O at 1.59–1.74 Å
S: neighbours 4 O at 1.44–1.51 Å
O: neighbours 0 to 1 S at 1.44–1.51 Å, 0 to 2 La at 2.28–3.41 Å, 0 to 4 Na at 2.13–3.05 Å, 0 to 1 Si at 1.59–1.74 Å, 0 to 1 Ta at 1.84–2.43 Å
Volume 1102.3 Å³ per formula unit, formation energy -5349 kcal/mol

Na10La7TaSi6S6O48
Space group P1 (No. 1), 234 atoms in the conventional cell
Cell: a = 9.291 Å, b = 15.568 Å, c = 23.303 Å, α = 90.11 °, β = 90.22 °, γ = 90.07 °
Na: neighbours 5 to 8 O at 2.17–3.04 Å
La: neighbours 6 to 10 O at 2.20–3.41 Å
Ta: neighbours 6 O at 1.83–2.24 Å
Si: neighbours 4 O at 1.59–1.71 Å
S: neighbours 4 O at 1.45–1.51 Å
O: neighbours 0 to 1 Si at 1.59–1.71 Å, 0 to 3 Na at 2.17–3.04 Å, 0 to 2 La at 2.20–3.41 Å, 0 to 1 S at 1.45–1.51 Å, 0 to 1 Ta at 1.83–2.24 Å
Volume 1123.6 Å³ per formula unit, formation energy -4879 kcal/mol

Na2La6Ta2Si3S9O48
Space group P1 (No. 1), 210 atoms in the conventional cell
Cell: a = 8.827 Å, b = 15.161 Å, c = 23.701 Å, α = 90.79 °, β = 90.77 °, γ = 90.79 °
Na: neighbours 5 to 6 O at 2.17–2.96 Å
La: neighbours 6 to 9 O at 2.14–3.28 Å, 0 to 1 Si at 3.00 Å
Ta: neighbours 6 O at 1.82–2.18 Å
Si: neighbours 4 O at 1.58–1.72 Å, 0 to 1 La at 3.00 Å
S: neighbours 4 O at 1.44–1.53 Å
O: neighbours 0 to 1 S at 1.44–1.53 Å, 0 to 2 La at 2.14–3.28 Å, 0 to 1 Na at 2.17–2.96 Å, 0 to 1 Ta at 1.82–2.18 Å, 0 to 1 Si at 1.58–1.72 Å
Volume 1057.0 Å³ per formula unit, formation energy -4042 kcal/mol


## Crystal structures (±0.03 eV/atom)

### Na2LaTa3Si4S2O24
Space group P1 (No. 1), 108 atoms in the conventional cell
Cell: a = 8.777 Å, b = 8.865 Å, c = 22.764 Å, α = 88.36 °, β = 89.84 °, γ = 60.38 °
Na: neighbours 5 to 6 O at 2.20–3.05 Å
La: neighbours 6 O at 2.25–2.53 Å
Ta: neighbours 6 O at 1.85–2.36 Å
Si: neighbours 4 O at 1.57–1.70 Å
S: neighbours 4 O at 1.44–1.52 Å
O: neighbours 0 to 1 Si at 1.57–1.70 Å, 0 to 1 Ta at 1.85–2.36 Å, 0 to 1 S at 1.44–1.52 Å, 0 to 1 Na at 2.20–3.05 Å, 0 to 1 La at 2.25–2.53 Å
Volume 513.0 Å³ per formula unit, formation energy -2.729 eV/atom

---

### Na2La2Ta6Si7S5O48
Space group P1 (No. 1), 210 atoms in the conventional cell
Cell: a = 8.728 Å, b = 14.981 Å, c = 23.478 Å, α = 90.13 °, β = 90.07 °, γ = 90.15 °
Na: neighbours 5 to 6 O at 2.23–2.94 Å
La: neighbours 6 to 8 O at 2.20–3.40 Å
Ta: neighbours 6 O at 1.83–2.31 Å
Si: neighbours 4 O at 1.56–1.70 Å
S: neighbours 4 O at 1.44–1.51 Å
O: neighbours 0 to 1 Si at 1.56–1.70 Å, 0 to 1 Na at 2.23–2.94 Å, 0 to 2 La at 2.20–3.40 Å, 0 to 1 Ta at 1.83–2.31 Å, 0 to 1 S at 1.44–1.51 Å
Volume 1023.3 Å³ per formula unit, formation energy -2.658 eV/atom

---

### Na6La4Ta4Si7S5O48
Space group P1 (No. 1), 222 atoms in the conventional cell
Cell: a = 8.983 Å, b = 15.512 Å, c = 22.893 Å, α = 89.78 °, β = 89.96 °, γ = 89.86 °
Na: neighbours 5 to 8 O at 2.21–3.04 Å
La: neighbours 7 to 8 O at 2.17–3.37 Å
Ta: neighbours 6 O at 1.84–2.27 Å
Si: neighbours 4 O at 1.57–1.71 Å
S: neighbours 4 O at 1.44–1.52 Å
O: neighbours 0 to 1 S at 1.44–1.52 Å, 0 to 1 Ta at 1.84–2.27 Å, 0 to 2 Na at 2.21–3.04 Å, 0 to 1 Si at 1.57–1.71 Å, 0 to 2 La at 2.17–3.37 Å
Volume 1063.2 Å³ per formula unit, formation energy -2.704 eV/atom